# Crystal structures (calculated, ±0.03 eV/atom)

### CaSn2O5
Space group Pmmn (No. 59), 16 atoms in the conventional cell, origin choice 2
Cell: a = 3.693 Å, b = 11.396 Å, c = 4.997 Å
Ca ×2 at 0.7500 0.2500 0.7851
Sn ×4 at 0.2500 0.4138 0.3157
O ×2 at 0.7500 0.7500 0.5372
O ×4 at 0.7500 0.4243 0.4902
O ×4 at 0.2500 0.1149 0.9400
Volume 105.2 Å³ per formula unit, formation energy -2.170 eV/atom

### CaSn2O4
Space group Ima2 (No. 46), 28 atoms in the conventional cell
Cell: a = 6.592 Å, b = 10.679 Å, c = 5.839 Å
Ca ×4 at 0.7500 0.3403 0.4226
Sn ×4 at 0.5000 0.5000 0.9777
Sn ×4 at 0.2500 0.2777 0.2198
O ×8 at 0.5390 0.3167 0.0817
O ×4 at 0.2500 0.5157 0.7558
O ×4 at 0.2500 0.4727 0.2106
Volume 102.8 Å³ per formula unit, formation energy -2.055 eV/atom